Relaxed crystal structure (computed, from a machine-learned potential, ±3 kJ/mol per atom)

### CsHgGdSe3
Space group Cmcm (No. 63), 24 atoms in the conventional cell
Cell: a = 4.239 Å, b = 15.763 Å, c = 11.026 Å
Cs ×4 at 0.5000 0.2555 0.7500
Gd ×4 at 0.0000 0.5000 0.0000
Hg ×4 at 0.5000 0.4546 0.2500
Se ×4 at 0.0000 0.4380 0.7500
Se ×8 at 0.5000 0.3769 0.0433
Volume 184.2 Å³ per formula unit, formation energy −842 kJ/mol

---

Relaxed crystal structure (±0.03 eV/atom)

Li3MnSi2O7
Space group Pnma (No. 62), 52 atoms in the conventional cell
Cell: a = 8.845 Å, b = 12.242 Å, c = 4.902 Å
Li ×8 at 0.3333 0.5954 0.5139; neighbours 3 O at 1.91–2.04 Å
Li ×4 at 0.0336 0.7500 0.5016; neighbours 5 O at 1.98–2.16 Å
Mn ×4 at 0.0000 0.5000 0.5000; neighbours 6 O at 1.90–2.24 Å
Si ×8 at 0.3113 0.1312 0.4908; neighbours 4 O at 1.60–1.66 Å
O ×8 at 0.8687 0.6240 0.5818; neighbours 1 Si at 1.63 Å, 1 Mn at 1.95 Å, 2 Li at 2.04–2.16 Å
O ×4 at 0.6297 0.7500 0.6330; neighbours 2 Si at 1.66 Å, 1 Li at 1.98 Å
O ×8 at 0.6085 0.5337 0.6774; neighbours 1 Si at 1.62 Å, 1 Mn at 1.90 Å, 1 Li at 1.91 Å
O ×8 at 0.8495 0.1262 0.6906; neighbours 1 Si at 1.60 Å, 2 Li at 1.94–2.06 Å, 1 Mn at 2.24 Å
Volume 132.7 Å³ per formula unit, formation energy -2.676 eV/atom